## Mixtures of solids and their lowest-energy products at 0 K (computed, from a machine-learned potential)

3 PCl5 + 5 Al ⟶ 3 P + 5 AlCl3   −23.23 ± 0.5 eV
PbCl4 + 2 Mg ⟶ Pb + 2 MgCl2   −9.75 ± 0.14 eV


PCl5 + PdCl2: no products of lower energy found
Tl2O3 + Ru → RuO2 + Tl2O   -0.66 ± 0.12 eV
SiO2 + Sm2O3 → Sm2SiO5   -1.01 ± 0.13 eV


PCl3 + 3 K = P + 3 KCl   -237 ± 3 kcal/mol
Ag2Te + Li2Te: no products of lower energy found


PCl5 + CsCl: no products of lower energy found
2 ScCl3 + 3 Ba ⟶ 2 Sc + 3 BaCl2   -166 ± 5 kcal/mol
2 HBr + Sn ⟶ H2 + SnBr2   -31 ± 6 kcal/mol
HfS2 + 4 Li ⟶ Hf + 2 Li2S   -91 ± 6 kcal/mol
PbI2 + TbI3: no products of lower energy found
Rb2S + H2S ⟶ 2 RbHS   -31 ± 4 kcal/mol
Ge3N4 + 6 Ca ⟶ 2 CaGe + Ca4GeN4   -223 ± 30 kcal/mol
3 NiO + 2 Ac ⟶ 3 Ni + Ac2O3   -252 ± 4 kcal/mol
3 BeBr2 + 2 La ⟶ 3 Be + 2 LaBr3   -169 ± 5 kcal/mol
3 CF4 + 4 Eu ⟶ 3 C + 4 EuF3   -847 ± 9 kcal/mol


12 PCl5 + 30 Hg → 13 Hg2Cl2 + 10 PCl3 + 2 Hg2PCl2   -457 ± 18 kcal/mol
2 RbBr + SmBr3 → Rb2SmBr5   -11 ± 1.3 kcal/mol
5 Ga2S3 + 9 Pr2S3 → 2 Pr9Ga5S21   -14 ± 20 kcal/mol
Dy2S3 + SnS2 → Dy2SnS5   -2 ± 4 kcal/mol
3 GeTe + 2 Gd → 3 Ge + Gd2Te3   -180 ± 7 kcal/mol
WBr4 + PBr3: no products of lower energy found
Ce2Se3 + W: no products of lower energy found
CaCl2 + FeCl3: no products of lower energy found
2 PCl3 + 3 Ba → 2 P + 3 BaCl2   -468 ± 5 kcal/mol
MgF2 + PuF4: no products of lower energy found


PCl3 + Ho → P + HoCl3   -6.72 ± 0.1 eV
GeI2 + HgI2: no products of lower energy found
6 ReSe2 + 3 K2Se → K2Se3 + 2 K2Re3Se6   -1.76 ± 0.8 eV
WSe2 + SrSe: no products of lower energy found
3 SnCl2 + 2 U → 3 Sn + 2 UCl3   -7.94 ± 0.2 eV
3 Ga2S3 + 5 P2S3 → 4 P + 6 GaPS4   -1.21 ± 1.4 eV


PCl3 + Ce → P + CeCl3
Formation energies (eV): PCl3 -3.31; Ce 0.00; P 0.00; CeCl3 -10.97.
ΔE = 1×(0.00) + 1×(-10.97) − 1×(-3.31) − 1×(0.00) = -7.66 ± 0.1 eV

HgTe + Al2Te3 → HgAl2Te4
Formation energies (eV): HgTe -0.406; Al2Te3 -2.827; HgAl2Te4 -3.489.
ΔE = 1×(-3.489) − 1×(-0.406) − 1×(-2.827) ≈ -0.26 ± 0.2 eV

CeF4 + LiF → LiCeF5
Formation energies (eV): CeF4 -19.7409; LiF -6.4243; LiCeF5 -26.2795.
ΔE = 1×(-26.2795) − 1×(-19.7409) − 1×(-6.4243) ≈ -0.11 ± 0.05 eV

Pr2Se3 + MnSe: no products of lower energy found

PtSe2 + Ru → Pt + RuSe2
Formation energies (eV): PtSe2 -1.177; Ru 0.000; Pt 0.000; RuSe2 -1.684.
ΔE = 1×(0.000) + 1×(-1.684) − 1×(-1.177) − 1×(0.000) ≈ -0.51 ± 0.15 eV

ScI3 + AlI3: no products of lower energy found


PCl5 + SbCl3: no products of lower energy found

5 CoBr2 + 4 Ta = 5 Co + 2 Ta2Br5
Formation energies (eV): CoBr2 -2.100; Ta 0.000; Co 0.000; Ta2Br5 -7.164.
ΔE = 5×(0.000) + 2×(-7.164) − 5×(-2.100) − 4×(0.000) ≈ -3.83 ± 0.4 eV

ZrO2 + Ir: no products of lower energy found